## Relaxed crystal structure (calculated, from a machine-learned potential, ±0.03 eV/atom)

CaIn2Te4
Space group I422 (No. 97), 14 atoms in the conventional cell
Cell: a = 8.097 Å, c = 7.008 Å
Ca ×2; neighbours 8 Te at 3.43 Å
In ×4; neighbours 4 Te at 2.79 Å, 2 In at 3.50 Å
Te ×8; neighbours 2 In at 2.79 Å, 2 Ca at 3.43 Å
Volume 229.7 Å³ per formula unit, formation energy -0.768 eV/atom